# Relaxed crystal structures (computed, machine-learned potential, ±1.2 kcal/mol per atom)

DyPdSn
Space group Pnma (No. 62), 12 atoms in the conventional cell
Cell: a = 7.109 Å, b = 4.575 Å, c = 7.857 Å
Dy ×4 at 0.9915 0.2500 0.2933; neighbours 6 Pd at 3.06–3.34 Å, 6 Sn at 3.15–3.27 Å, 6 Dy at 3.62–4.58 Å
Sn ×4 at 0.8059 0.2500 0.9130; neighbours 4 Pd at 2.66–2.84 Å, 6 Dy at 3.15–3.27 Å
Pd ×4 at 0.7941 0.7500 0.0844; neighbours 4 Sn at 2.66–2.84 Å, 6 Dy at 3.06–3.34 Å
Volume 63.9 Å³ per formula unit, formation energy -73 kcal/mol

---

DyPdTl
Space group P-62m (No. 189), 9 atoms in the conventional cell
Cell: a = 7.725 Å, c = 3.737 Å
Dy ×3 at 0.6000 0.0000 0.0000; neighbours 5 Pd at 3.01–3.09 Å, 6 Tl at 3.17–3.31 Å, 6 Dy at 3.74–4.09 Å
Tl ×3 at 0.2686 0.0000 0.5000; neighbours 4 Pd at 2.79–2.86 Å, 6 Dy at 3.17–3.31 Å, 2 Tl at 3.59 Å
Pd ×2 at 0.3333 0.6667 0.5000; neighbours 3 Tl at 2.86 Å, 6 Dy at 3.01 Å
Pd ×1 at 0.0000 0.0000 0.0000; neighbours 6 Tl at 2.79 Å, 3 Dy at 3.09 Å
Volume 64.4 Å³ per formula unit, formation energy -56 kcal/mol

---

Pm3Dy
Space group P6_3/mmc (No. 194), 8 atoms in the conventional cell
Cell: a = 7.187 Å, c = 5.769 Å
Pm ×6 at 0.3349 0.1675 0.7500; neighbours 4 Dy at 3.55–3.59 Å, 8 Pm at 3.56–3.61 Å
Dy ×2 at 0.6667 0.3333 0.2500; neighbours 12 Pm at 3.55–3.59 Å
Volume 129.0 Å³ per formula unit, formation energy 1 kcal/mol

---

PmDyRu2
Space group Fm-3m (No. 225), 16 atoms in the conventional cell
Cell: a = 6.795 Å
Pm ×4 at 0.0000 0.0000 0.0000; neighbours 8 Ru at 2.94 Å, 6 Dy at 3.40 Å, 12 Pm at 4.80 Å
Dy ×4 at 0.0000 0.5000 0.0000; neighbours 8 Ru at 2.94 Å, 6 Pm at 3.40 Å
Ru ×8 at 0.2500 0.7500 0.2500; neighbours 4 Pm at 2.94 Å, 4 Dy at 2.94 Å, 6 Ru at 3.40 Å
Volume 78.4 Å³ per formula unit, formation energy -22 kcal/mol

---

PrDy3
Space group Pm-3m (No. 221), 4 atoms in the conventional cell
Cell: a = 4.993 Å
Pr ×1 at 0.0000 0.0000 0.0000; neighbours 12 Dy at 3.53 Å, 6 Pr at 4.99 Å
Dy ×3 at 0.0000 0.5000 0.5000; neighbours 8 Dy at 3.53 Å, 4 Pr at 3.53 Å
Volume 124.5 Å³ per formula unit, formation energy 3 kcal/mol

---

PrDy3
Space group P6_3/mmc (No. 194), 8 atoms in the conventional cell
Cell: a = 7.150 Å, c = 5.696 Å
Pr ×2 at 0.6667 0.3333 0.2500; neighbours 12 Dy at 3.53–3.58 Å, 6 Pr at 5.02 Å
Dy ×6 at 0.3308 0.1654 0.7500; neighbours 8 Dy at 3.51–3.60 Å, 4 Pr at 3.53–3.58 Å
Volume 126.1 Å³ per formula unit, formation energy 1 kcal/mol

* * *

# Relaxed crystal structure (±5 kJ/mol per atom)

PrDy3
Space group I4/mmm (No. 139), 8 atoms in the conventional cell
Cell: a = 5.003 Å, c = 9.960 Å
Pr ×2 at 0.5000 0.5000 0.5000
Dy ×4 at 0.0000 0.5000 0.2500
Dy ×2 at 0.5000 0.5000 0.0000
Volume 124.6 Å³ per formula unit, formation energy 11 kJ/mol
Same arrangement of atoms: ScRu3, Tb3Ce, RbNp3, CeY3